Relaxed crystal structures (computed, ±1.2 kcal/mol per atom)

### Ho3Co2Si3
Space group Cmcm (No. 63), 32 atoms in the conventional cell
Cell: a = 4.072 Å, b = 10.318 Å, c = 13.466 Å
Ho ×4 at 0.0000 0.3630 0.2500; neighbours 5 Si at 2.84–3.16 Å, 4 Co at 3.17 Å, 8 Ho at 3.45–4.07 Å
Ho ×8 at 0.0000 0.0810 0.1129; neighbours 7 Si at 2.90–3.27 Å, 4 Co at 2.93–3.08 Å, 7 Ho at 3.45–4.07 Å
Co ×8 at 0.0000 0.2140 0.5792; neighbours 4 Si at 2.33–2.59 Å, 6 Ho at 2.93–3.17 Å, 2 Co at 3.04 Å
Si ×4 at 0.5000 0.1695 0.2500; neighbours 2 Co at 2.59 Å, 7 Ho at 2.85–3.16 Å
Si ×8 at 0.0000 0.3829 0.0394; neighbours 3 Co at 2.33–2.36 Å, 1 Si at 2.64 Å, 6 Ho at 2.84–3.27 Å
Volume 141.4 Å³ per formula unit, formation energy -146 kcal/mol

### LiNiPO4
Space group R-3 (No. 148), 42 atoms in the conventional cell
Cell: a = 4.883 Å, c = 22.898 Å
Li ×6 at 0.3333 0.6667 0.8145; neighbours 6 O at 2.02–2.37 Å
Ni ×6 at 0.0000 0.0000 0.7270; neighbours 4 O at 1.88–1.98 Å
P ×6 at 0.6667 0.3333 0.9119; neighbours 4 O at 1.52–1.54 Å
O ×6 at 0.6667 0.3333 0.9782; neighbours 1 P at 1.52 Å, 1 Ni at 1.88 Å
O ×18 at 0.9791 0.6166 0.8901; neighbours 1 P at 1.54 Å, 1 Ni at 1.98 Å, 2 Li at 2.02–2.37 Å
Volume 78.8 Å³ per formula unit, formation energy -353 kcal/mol